Relaxed crystal structures (calculated, machine-learned potential, ±5 kJ/mol per atom)

### NiFe3N
Space group Pm-3m (No. 221), 5 atoms in the conventional cell
Cell: a = 3.776 Å
Fe ×3 at 0.0000 0.5000 0.5000; neighbours 2 N at 1.89 Å, 8 Fe at 2.67 Å, 4 Ni at 2.67 Å
Ni ×1 at 0.0000 0.0000 0.0000; neighbours 12 Fe at 2.67 Å
N ×1 at 0.5000 0.5000 0.5000; neighbours 6 Fe at 1.89 Å
Volume 53.9 Å³ per formula unit, formation energy -18 kJ/mol
Same arrangement of atoms: Tb3AlC, La3AlO, Eu3InO, Dy3SnC

### As2O3
Space group P2_1/c (No. 14), 20 atoms in the conventional cell
Cell: a = 4.515 Å, b = 12.846 Å, c = 6.683 Å, β = 127.46 °
As ×4 at 0.3552 0.1493 0.8573; neighbours 3 O at 1.79–1.80 Å
As ×4 at 0.2180 0.4000 0.7602; neighbours 3 O at 1.77–1.79 Å
O ×4 at 0.8214 0.3587 0.4555; neighbours 2 As at 1.79 Å
O ×4 at 0.5029 0.1008 0.1585; neighbours 2 As at 1.78–1.80 Å
O ×4 at 0.3647 0.2172 0.4357; neighbours 2 As at 1.77–1.79 Å
Volume 76.9 Å³ per formula unit, formation energy -662 kJ/mol

### ScZrTl2
Space group Cmmm (No. 65), 8 atoms in the conventional cell
Cell: a = 6.383 Å, b = 8.572 Å, c = 3.215 Å
Zr ×2 at 0.0000 0.0000 0.0000; neighbours 8 Tl at 3.12 Å, 4 Sc at 3.19–4.29 Å, 2 Zr at 3.21 Å
Sc ×2 at 0.5000 0.0000 0.0000; neighbours 8 Tl at 3.12 Å, 4 Zr at 3.19–4.29 Å, 2 Sc at 3.21 Å
Tl ×4 at 0.2500 0.7500 0.5000; neighbours 4 Sc at 3.12 Å, 4 Zr at 3.12 Å, 4 Tl at 3.19–3.21 Å
Volume 87.9 Å³ per formula unit, formation energy -127 kJ/mol

### Ce4SiI5
Space group C2/m (No. 12), 20 atoms in the conventional cell
Cell: a = 19.371 Å, b = 4.284 Å, c = 8.971 Å, β = 103.67 °
Ce ×4 at 0.1503 0.0000 0.0773; neighbours 1 Si at 2.83 Å, 5 I at 3.20–3.37 Å
Ce ×4 at 0.0011 0.5000 0.2180; neighbours 2 Si at 2.90 Å, 4 I at 3.22–3.32 Å
Si ×2 at 0.0000 0.0000 0.0000; neighbours 6 Ce at 2.83–2.90 Å
I ×4 at 0.3292 0.0000 0.1808; neighbours 4 Ce at 3.25–3.37 Å
I ×4 at 0.3290 0.0000 0.6514; neighbours 3 Ce at 3.20–3.22 Å
I ×2 at 0.0000 0.0000 0.5000; neighbours 4 Ce at 3.32 Å
Volume 361.7 Å³ per formula unit, formation energy -1380 kJ/mol

### NdZr9O20
Space group P-1 (No. 2), 30 atoms in the conventional cell
Cell: a = 6.238 Å, b = 7.207 Å, c = 8.056 Å, α = 102.92 °, β = 97.39 °, γ = 106.79 °
Nd ×1 at 0.0000 0.5000 0.0000; neighbours 8 O at 2.27–2.29 Å
Zr ×2 at 0.7977 0.5995 0.5970; neighbours 8 O at 2.16–2.22 Å
Zr ×2 at 0.5984 0.1983 0.2012; neighbours 8 O at 2.16–2.22 Å
Zr ×2 at 0.7987 0.0980 0.5973; neighbours 8 O at 2.17–2.22 Å
Zr ×2 at 0.6012 0.7027 0.2018; neighbours 8 O at 2.17–2.22 Å
Zr ×1 at 0.0000 0.0000 0.0000; neighbours 8 O at 2.18–2.22 Å
O ×2 at 0.6476 0.9248 0.0498; neighbours 4 Zr at 2.20–2.22 Å
O ×2 at 0.4467 0.5247 0.6483; neighbours 4 Zr at 2.16–2.22 Å
O ×2 at 0.6405 0.4230 0.0526; neighbours 3 Zr at 2.20 Å, 1 Nd at 2.27 Å
O ×2 at 0.7398 0.3697 0.7413; neighbours 3 Zr at 2.17–2.20 Å, 1 Nd at 2.29 Å
O ×2 at 0.2553 0.1260 0.2501; neighbours 4 Zr at 2.16–2.22 Å
O ×2 at 0.4476 0.0231 0.6488; neighbours 4 Zr at 2.17–2.22 Å
O ×2 at 0.0493 0.7322 0.8456; neighbours 3 Zr at 2.18–2.21 Å, 1 Nd at 2.27 Å
O ×2 at 0.8526 0.3255 0.4510; neighbours 4 Zr at 2.20–2.22 Å
O ×2 at 0.1503 0.1743 0.5478; neighbours 4 Zr at 2.18–2.21 Å
O ×2 at 0.0507 0.2143 0.8432; neighbours 3 Zr at 2.18 Å, 1 Nd at 2.29 Å
Volume 330.6 Å³ per formula unit, formation energy -10638 kJ/mol

### TbCo3
Space group R-3m (No. 166), 36 atoms in the conventional cell
Cell: a = 4.997 Å, c = 24.315 Å
Tb ×6 at 0.0000 0.0000 0.8597; neighbours 12 Co at 2.88–3.08 Å, 4 Tb at 3.16–3.41 Å
Tb ×3 at 0.0000 0.0000 0.0000; neighbours 18 Co at 2.89–3.18 Å, 2 Tb at 3.41 Å
Co ×18 at 0.0001 0.5001 0.9188; neighbours 7 Co at 2.44–2.53 Å, 5 Tb at 2.88–3.18 Å
Co ×6 at 0.6667 0.3333 0.9998; neighbours 9 Co at 2.44–2.89 Å, 3 Tb at 2.89 Å
Co ×3 at 0.6667 0.3333 0.8333; neighbours 6 Co at 2.53 Å, 6 Tb at 2.96 Å
Volume 58.4 Å³ per formula unit, formation energy -61 kJ/mol
Same arrangement of atoms: TbFe3, CaNi3, YIr3, GdIr3

---

WGeO4
Space group P-1 (No. 2), 12 atoms in the conventional cell
Cell: a = 4.809 Å, b = 5.001 Å, c = 6.849 Å, α = 81.97 °, β = 82.42 °, γ = 83.08 °
Ge ×2 at 0.5204 0.2562 0.7117
W ×2 at 0.9605 0.2281 0.1576
O ×2 at 0.2328 0.4083 0.9269
O ×2 at 0.1970 0.9054 0.1138
O ×2 at 0.0929 0.3019 0.3611
O ×2 at 0.3536 0.9220 0.7276
Volume 80.4 Å³ per formula unit, formation energy -1090 kJ/mol

Tc3Sn
Space group P-6m2 (No. 187), 4 atoms in the conventional cell
Cell: a = 2.907 Å, c = 8.573 Å
Tc ×1 at 0.6667 0.3333 0.5000
Tc ×2 at 0.3333 0.6667 0.2594
Sn ×1 at 0.6667 0.3333 0.0000
Volume 62.7 Å³ per formula unit, formation energy 58 kJ/mol

TbCO4
Space group P-6 (No. 174), 108 atoms in the conventional cell
Cell: a = 11.457 Å, c = 9.657 Å
Tb ×6 at 0.4340 0.5459 0.7403
Tb ×6 at 0.0994 0.8776 0.7517
Tb ×6 at 0.7850 0.5560 0.7499
C ×3 at 0.1918 0.0205 0.5000
C ×3 at 0.2415 0.4596 0.5000
C ×3 at 0.6383 0.5008 0.5000
C ×3 at 0.8799 0.7905 0.0000
C ×3 at 0.8758 0.4262 0.0000
C ×3 at 0.3045 0.4697 0.0000
O ×3 at 0.0838 0.9054 0.5000
O ×6 at 0.2429 0.0719 0.6174
O ×3 at 0.3694 0.5269 0.5000
O ×6 at 0.5731 0.7515 0.6159
O ×3 at 0.7540 0.5099 0.5000
O ×6 at 0.5858 0.4996 0.6169
O ×3 at 0.1422 0.9621 0.0000
O ×6 at 0.9108 0.7553 0.8858
O ×3 at 0.7018 0.5158 0.0000
O ×6 at 0.9078 0.4913 0.8851
O ×3 at 0.4209 0.5748 0.0000
O ×6 at 0.2496 0.4184 0.8841
O ×2 at 0.3333 0.6667 0.7461
O ×2 at 0.0000 0.0000 0.7545
O ×2 at 0.6667 0.3333 0.7513
O ×6 at 0.3315 0.9939 0.8006
O ×6 at 0.9929 0.6670 0.6909
Volume 61.0 Å³ per formula unit, formation energy -1361 kJ/mol